# Crystal structures (computed, ±0.03 eV per atom)

### Ca2Fe3O8
Space group P-1 (No. 2), 13 atoms in the conventional cell
Cell: a = 4.882 Å, b = 6.054 Å, c = 6.184 Å, α = 62.09 °, β = 71.00 °, γ = 89.12 °
Ca ×2; neighbours 7 O at 2.28–3.14 Å
Fe ×1; neighbours 6 O at 1.87 Å
Fe ×2; neighbours 6 O at 1.80–2.43 Å
O ×2; neighbours 2 Fe at 1.80–2.00 Å, 2 Ca at 2.29–3.14 Å
O ×2; neighbours 3 Fe at 1.87–2.43 Å, 1 Ca at 2.33 Å
O ×2; neighbours 2 Fe at 1.87 Å, 2 Ca at 2.28–2.49 Å
O ×2; neighbours 2 Fe at 1.87–1.88 Å, 2 Ca at 2.31–2.39 Å
Volume 150.6 Å³ per formula unit, formation energy -25.99 eV per formula unit

### CaFe4O6
Space group Cmcm (No. 63), 44 atoms in the conventional cell
Cell: a = 3.013 Å, b = 10.008 Å, c = 15.134 Å
Ca ×4; neighbours 8 O at 2.28–2.83 Å
Fe ×8; neighbours 6 O at 1.97–2.19 Å
Fe ×8; neighbours 6 O at 1.92–2.24 Å
O ×4; neighbours 6 Fe at 2.14–2.24 Å
O ×8; neighbours 3 Fe at 1.97–2.04 Å, 2 Ca at 2.38 Å
O ×8; neighbours 5 Fe at 2.07–2.19 Å, 1 Ca at 2.83 Å
O ×4; neighbours 2 Fe at 1.92 Å, 2 Ca at 2.28 Å
Volume 114.1 Å³ per formula unit, formation energy -21.01 eV per formula unit

### Ca2FeOsO6
Space group P2_1/c (No. 14), 20 atoms in the conventional cell
Cell: a = 5.363 Å, b = 5.501 Å, c = 9.332 Å, β = 125.05 °
Ca ×4; neighbours 9 O at 2.31–3.12 Å
Fe ×2; neighbours 6 O at 1.99–2.01 Å
Os ×2; neighbours 6 O at 1.95 Å
O ×4; neighbours 1 Os at 1.96 Å, 1 Fe at 2.01 Å, 3 Ca at 2.34–2.66 Å
O ×4; neighbours 1 Os at 1.96 Å, 1 Fe at 2.01 Å, 3 Ca at 2.34–2.67 Å
O ×4; neighbours 1 Os at 1.95 Å, 1 Fe at 1.99 Å, 3 Ca at 2.31–3.12 Å
Volume 112.7 Å³ per formula unit, formation energy -22.29 eV per formula unit